## SrMg14W polymorphs (computed, ±2 kcal/mol)

1) Amm2, 371.7 Å³ per formula unit, energy above the lowest 2.8 kcal/mol
   Sr: 10 Mg at 3.18–3.29 Å, 2 W at 3.23 Å
   Mg: 8 to 12 Mg at 3.02–3.42 Å, 0 to 2 W at 2.91–3.57 Å, 0 to 2 Sr at 3.18–3.29 Å
   W: 10 Mg at 2.91–3.57 Å, 2 Sr at 3.23 Å

2) P-6m2, 370.9 Å³ per formula unit, energy above the lowest 0.0 kcal/mol
   Sr: 12 Mg at 3.23–3.36 Å
   Mg: 10 to 12 Mg at 3.01–3.38 Å, 0 to 2 Sr at 3.23–3.36 Å, 0 to 2 W at 2.95–3.23 Å
   W: 12 Mg at 2.95–3.23 Å

## Sr2FeWO6 polymorphs (±7 meV/atom)

1) Fm-3m, 123.8 Å³ per formula unit, relative energy 11 meV/atom; a = 7.911 Å
   Sr: 12 O at 2.80 Å
   Fe: 6 O at 2.04 Å
   W: 6 O at 1.91 Å
   O: 1 W at 1.91 Å, 1 Fe at 2.04 Å, 4 Sr at 2.80 Å

2) I4/m, 123.6 Å³ per formula unit, relative energy 1 meV/atom; a = 5.549 Å, c = 8.031 Å
   Sr: 12 O at 2.59–3.05 Å
   Fe: 6 O at 2.07–2.09 Å
   W: 6 O at 1.91 Å
   O: 1 W at 1.91 Å, 1 Fe at 2.07–2.09 Å, 4 Sr at 2.59–3.05 Å

3) P2_1/c, 123.8 Å³ per formula unit, relative energy 0 meV/atom; a = 5.626 Å, b = 5.575 Å, c = 9.694 Å, β = 125.5 °
   Sr: 12 O at 2.53–3.15 Å
   Fe: 6 O at 2.08 Å
   W: 6 O at 1.92 Å
   O: 1 W at 1.92 Å, 1 Fe at 2.08 Å, 4 Sr at 2.53–3.15 Å

4) P-1, 123.7 Å³ per formula unit, relative energy 1 meV/atom; a = 5.543 Å, b = 5.617 Å, c = 9.644 Å, α = 74.5 °, β = 73.3 °, γ = 60.5 °
   Sr: 12 O at 2.58–3.10 Å
   Fe: 6 O at 2.04–2.11 Å
   W: 6 O at 1.89–1.94 Å
   O: 1 W at 1.89–1.94 Å, 1 Fe at 2.04–2.11 Å, 4 Sr at 2.58–3.10 Å

## Relaxed crystal structures (±0.05 eV/atom)

Sr2MgWO6
Space group I4/m (No. 87), 20 atoms in the conventional cell
Cell: a = 5.543 Å, c = 7.937 Å
Sr ×4 at 0.0000 0.5000 0.2500; neighbours 12 O at 2.60–2.99 Å
Mg ×2 at 0.5000 0.5000 0.5000; neighbours 6 O at 2.05 Å
W ×2 at 0.5000 0.5000 0.0000; neighbours 6 O at 1.91 Å
O ×4 at 0.5000 0.5000 0.2413; neighbours 1 W at 1.92 Å, 1 Mg at 2.05 Å, 4 Sr at 2.77 Å
O ×8 at 0.2763 0.2059 0.5000; neighbours 1 W at 1.91 Å, 1 Mg at 2.05 Å, 4 Sr at 2.60–2.99 Å
Volume 121.9 Å³ per formula unit, formation energy -3.050 eV/atom
Same arrangement of atoms: Sr2MnRuO6, LiSr2ReO6, Ba2EuNbO6, Ca2MnTiO6

---

Eu2Sb3
Space group P2/c (No. 13), 40 atoms in the conventional cell
Cell: a = 13.005 Å, b = 6.324 Å, c = 19.788 Å, β = 130.82 °
Eu ×2 at 0.5000 0.9525 0.7500; neighbours 10 Sb at 3.32–4.12 Å, 6 Eu at 4.06–4.52 Å
Eu ×4 at 0.7447 0.5571 0.7492; neighbours 10 Sb at 3.30–4.11 Å, 6 Eu at 4.04–4.55 Å
Eu ×2 at 0.0000 0.9232 0.7500; neighbours 10 Sb at 3.26–3.90 Å, 6 Eu at 4.04–4.57 Å
Eu ×4 at 0.6271 0.7430 0.0022; neighbours 8 Sb at 3.27–3.44 Å, 8 Eu at 4.25–4.60 Å
Eu ×4 at 0.8773 0.7539 0.5027; neighbours 8 Sb at 3.29–3.50 Å, 8 Eu at 4.18–4.58 Å
Sb ×4 at 0.6375 0.9355 0.1599; neighbours 2 Sb at 2.90–2.94 Å, 6 Eu at 3.27–3.90 Å
Sb ×4 at 0.7948 0.7402 0.9251; neighbours 1 Sb at 2.94 Å, 6 Eu at 3.30–3.50 Å
Sb ×4 at 0.6916 0.7634 0.5732; neighbours 1 Sb at 2.94 Å, 6 Eu at 3.30–3.49 Å
Sb ×4 at 0.5712 0.4365 0.8449; neighbours 2 Sb at 2.90–2.94 Å, 6 Eu at 3.29–3.85 Å
Sb ×4 at 0.1155 0.9105 0.1546; neighbours 2 Sb at 2.90–3.04 Å, 6 Eu at 3.26–4.12 Å
Sb ×4 at 0.9449 0.4073 0.6591; neighbours 2 Sb at 2.87–3.04 Å, 6 Eu at 3.29–4.11 Å
Volume 154.0 Å³ per formula unit, formation energy -0.961 eV/atom

---

CoFe2O6
Space group P4_2/mnm (No. 136), 18 atoms in the conventional cell
Cell: a = 4.310 Å, c = 8.519 Å
Fe ×4 at 0.0000 0.0000 0.3335; neighbours 6 O at 1.84–1.86 Å
Co ×2 at 0.0000 0.0000 0.0000; neighbours 6 O at 1.86 Å
O ×8 at 0.1945 0.8055 0.1676; neighbours 2 Fe at 1.84–1.86 Å, 1 Co at 1.86 Å
O ×4 at 0.1955 0.8045 0.5000; neighbours 2 Fe at 1.85 Å, 1 Co at 1.86 Å
Volume 79.1 Å³ per formula unit, formation energy -1.169 eV/atom
Same arrangement of atoms: ZnSb2O6, Li2RuF6, Li2PtF6, Li2MnF6

---

Li3VOF4
Space group P1 (No. 1), 72 atoms in the conventional cell
Cell: a = 7.458 Å, b = 9.505 Å, c = 10.219 Å, α = 89.40 °, β = 72.53 °, γ = 89.69 °
Li: neighbours 4 to 5 F at 1.84–2.37 Å, 1 O at 1.98–2.22 Å
V: neighbours 2 O at 1.90–1.94 Å, 4 F at 1.91–2.06 Å
O: neighbours 2 V at 1.90–1.94 Å, 3 Li at 1.98–2.22 Å
F: neighbours 2 to 4 Li at 1.84–2.37 Å, 1 V at 1.91–2.06 Å
Volume 86.4 Å³ per formula unit, formation energy -3.001 eV/atom

---

Li2CeGa
Space group Fm-3m (No. 225), 16 atoms in the conventional cell
Cell: a = 6.762 Å
Li ×8 at 0.2500 0.2500 0.2500; neighbours 4 Ga at 2.93 Å, 4 Ce at 2.93 Å
Ce ×4 at 0.0000 0.0000 0.0000; neighbours 8 Li at 2.93 Å, 6 Ga at 3.38 Å, 12 Ce at 4.78 Å
Ga ×4 at 0.5000 0.0000 0.0000; neighbours 8 Li at 2.93 Å, 6 Ce at 3.38 Å
Volume 77.3 Å³ per formula unit, formation energy -0.287 eV/atom

---

BaZnO5
Space group Pna2_1 (No. 33), 84 atoms in the conventional cell
Cell: a = 11.267 Å, b = 18.030 Å, c = 7.147 Å
Ba ×4 at 0.9900 0.4249 0.7560; neighbours 8 O at 2.70–3.15 Å
Ba ×4 at 0.9669 0.2291 0.5064; neighbours 9 O at 2.50–3.33 Å
Ba ×4 at 0.0250 0.8900 0.4767; neighbours 10 O at 2.38–3.19 Å
Zn ×4 at 0.7145 0.2524 0.7294; neighbours 4 O at 1.86–2.17 Å
Zn ×4 at 0.7630 0.8985 0.9890; neighbours 4 O at 1.89–2.12 Å
Zn ×4 at 0.7454 0.5931 0.0193; neighbours 5 O at 1.95–2.31 Å
O ×4 at 0.6169 0.1983 0.1492; neighbours 1 O at 1.21 Å, 1 Ba at 3.33 Å
O ×4 at 0.6521 0.8515 0.5867; neighbours 1 O at 1.21 Å, 1 Ba at 3.15 Å
O ×4 at 0.4975 0.5592 0.0513; neighbours 2 O at 1.34–1.36 Å, 3 Ba at 3.11–3.19 Å
O ×4 at 0.6103 0.1330 0.1118; neighbours 1 O at 1.21 Å, 1 Ba at 3.06 Å
O ×4 at 0.6747 0.8287 0.1282; neighbours 2 Zn at 1.89–1.99 Å, 2 Ba at 2.55–2.70 Å
O ×4 at 0.5892 0.5212 0.1229; neighbours 1 O at 1.34 Å, 1 Zn at 2.31 Å, 2 Ba at 2.89–3.08 Å
O ×4 at 0.6321 0.1698 0.5496; neighbours 2 Zn at 1.97–2.17 Å, 2 Ba at 2.62–2.77 Å
O ×4 at 0.6594 0.7860 0.6203; neighbours 1 O at 1.21 Å, 1 Ba at 3.27 Å
O ×4 at 0.6070 0.4615 0.6326; neighbours 1 O at 1.36 Å, 1 Zn at 2.12 Å, 2 Ba at 3.04–3.15 Å
O ×4 at 0.5709 0.2925 0.8104; neighbours 1 Zn at 1.86 Å, 2 Ba at 2.38–2.50 Å
O ×4 at 0.6426 0.9781 0.9558; neighbours 1 Zn at 1.99 Å, 2 Ba at 2.79–2.84 Å
O ×4 at 0.6546 0.6239 0.7964; neighbours 1 Zn at 1.97 Å, 2 Ba at 2.72–2.78 Å
O ×4 at 0.8014 0.1582 0.7389; neighbours 2 Zn at 1.96–2.03 Å, 2 Ba at 2.73–2.81 Å
O ×4 at 0.8747 0.8648 0.7969; neighbours 1 Zn at 1.96 Å, 2 Ba at 2.88 Å
O ×4 at 0.8616 0.5134 0.9974; neighbours 1 Zn at 1.95 Å, 2 Ba at 2.73–2.76 Å
Volume 121.0 Å³ per formula unit, formation energy -0.972 eV/atom

---

SOF2
Space group P2_1/c (No. 14), 32 atoms in the conventional cell
Cell: a = 5.168 Å, b = 6.844 Å, c = 14.191 Å, β = 97.63 °
S ×4 at 0.9634 0.7731 0.6514; neighbours 1 O at 1.42 Å, 2 F at 1.58 Å
S ×4 at 0.5491 0.8368 0.8649; neighbours 1 O at 1.42 Å, 2 F at 1.58 Å
O ×4 at 0.5294 0.0329 0.8312; neighbours 1 S at 1.42 Å
O ×4 at 0.0057 0.8036 0.7515; neighbours 1 S at 1.42 Å
F ×4 at 0.7260 0.5903 0.1131; neighbours 1 S at 1.58 Å
F ×4 at 0.1665 0.9095 0.6093; neighbours 1 S at 1.58 Å
F ×4 at 0.3655 0.6750 0.4452; neighbours 1 S at 1.58 Å
F ×4 at 0.8056 0.6680 0.4397; neighbours 1 S at 1.58 Å
Volume 62.2 Å³ per formula unit, formation energy -1.635 eV/atom

---

SrMgO3
Space group R-3m (No. 166), 15 atoms in the conventional cell
Cell: a = 5.308 Å, c = 7.716 Å
Sr ×3 at 0.3333 0.6667 0.6667; neighbours 12 O at 2.65–2.99 Å
Mg ×3 at 0.6667 0.3333 0.8333; neighbours 6 O at 2.00 Å
O ×9 at 0.5000 0.0000 0.0000; neighbours 2 Mg at 2.00 Å, 4 Sr at 2.65–2.99 Å
Volume 62.8 Å³ per formula unit, formation energy -2.100 eV/atom
Same arrangement of atoms: CaBeO3

## Sr3W2O9 polymorphs (±7 meV/atom)

a) R-3c, 183.0 Å³ per formula unit, energy above the lowest 0 meV/atom; a = 9.708 Å, c = 13.453 Å
   Sr: 12 O at 2.68–2.90 Å
   W: 6 O at 1.80–2.07 Å
   O: 1 to 2 W at 1.80–2.07 Å, 4 Sr at 2.68–2.90 Å

b) P2_1/m, 309.9 Å³ per formula unit, energy above the lowest 127 meV/atom; a = 8.994 Å, b = 7.931 Å, c = 9.776 Å, β = 117.3 °
   Sr: 5 to 6 O at 2.33–2.59 Å
   W: 4 O at 1.76–1.79 Å
   O: 1 to 4 Sr at 2.33–2.59 Å, 0 to 1 W at 1.76–1.79 Å

c) Pnma, 290.4 Å³ per formula unit, energy above the lowest 111 meV/atom; a = 9.002 Å, b = 7.974 Å, c = 16.185 Å
   Sr: 5 to 6 O at 2.27–2.63 Å
   W: 4 O at 1.76–1.80 Å
   O: 1 to 4 Sr at 2.27–2.63 Å, 0 to 1 W at 1.76–1.80 Å

## Sr2CoWO6 polymorphs (±1.5 kcal/mol)

1) C2/m, 122.9 Å³ per formula unit, energy above the lowest 0.2 kcal/mol; a = 9.647 Å, b = 5.568 Å, c = 5.623 Å, β = 125.5 °
   Sr (0.749, 0.500, 0.252): 12 O at 2.52–3.11 Å
   Co (0.500, 0.000, 0.000): 6 O at 2.06 Å
   W (0.000, 0.000, 0.500): 6 O at 1.91 Å
   O (0.760, 0.000, 0.204): 1 W at 1.91 Å, 1 Co at 2.06 Å, 4 Sr at 2.52–3.11 Å
   O (0.971, 0.241, 0.709): 1 W at 1.91 Å, 1 Co at 2.07 Å, 4 Sr at 2.62–2.97 Å
2) P2_1/c, 122.9 Å³ per formula unit, energy above the lowest 0.0 kcal/mol; a = 5.597 Å, b = 5.573 Å, c = 9.663 Å, β = 125.3 °
   Sr (0.248, 0.983, 0.751): 12 O at 2.53–3.12 Å
   Co (0.500, 0.500, 0.000): 6 O at 2.07 Å
   W (0.000, 0.500, 0.500): 6 O at 1.91 Å
   O (0.291, 0.506, 0.740): 1 W at 1.91 Å, 1 Co at 2.07 Å, 4 Sr at 2.53–3.07 Å
   O (0.811, 0.236, 0.527): 1 W at 1.91 Å, 1 Co at 2.08 Å, 4 Sr at 2.56–3.12 Å
   O (0.236, 0.282, 0.474): 1 W at 1.91 Å, 1 Co at 2.07 Å, 4 Sr at 2.56–3.12 Å
3) I4/m, 122.7 Å³ per formula unit, energy above the lowest 0.1 kcal/mol; a = 5.539 Å, c = 7.997 Å
   Sr (0.000, 0.500, 0.250): 12 O at 2.59–3.03 Å
   Co (0.500, 0.500, 0.000): 6 O at 2.06–2.08 Å
   W (0.000, 0.000, 0.000): 6 O at 1.91 Å
   O (0.500, 0.500, 0.260): 1 W at 1.92 Å, 1 Co at 2.08 Å, 4 Sr at 2.77 Å
   O (0.219, 0.699, 0.500): 1 W at 1.91 Å, 1 Co at 2.06 Å, 4 Sr at 2.59–3.03 Å

## Sr5W3O14 polymorphs (±7 meV/atom)

A) Aea2, 310.9 Å³ per formula unit, relative energy 0 meV/atom
   Sr: 8 O at 2.40–3.23 Å
   W: 6 O at 1.82–2.11 Å
   O: 1 to 2 W at 1.82–2.11 Å, 2 to 4 Sr at 2.40–3.23 Å

B) Cc, 310.9 Å³ per formula unit, relative energy 0 meV/atom
   Sr: 8 O at 2.40–3.23 Å
   W: 6 O at 1.82–2.11 Å
   O: 1 to 2 W at 1.82–2.11 Å, 2 to 4 Sr at 2.40–3.23 Å